## Crystal structures (calculated, machine-learned potential, ±3 kJ/mol per atom)

### Na7ZnLa3P6O24
Space group P1 (No. 1), 123 atoms in the conventional cell
Cell: a = 9.151 Å, b = 9.287 Å, c = 21.878 Å, α = 90.24 °, β = 90.31 °, γ = 118.93 °
Na: neighbours 5 to 8 O at 2.15–3.04 Å
La: neighbours 7 to 8 O at 2.28–3.19 Å
Zn: neighbours 4 to 5 O at 1.89–2.26 Å
P: neighbours 4 O at 1.51–1.57 Å
O: neighbours 1 P at 1.51–1.57 Å, 0 to 1 Zn at 1.89–2.26 Å, 0 to 3 Na at 2.15–3.04 Å, 0 to 2 La at 2.28–3.19 Å
Volume 542.4 Å³ per formula unit, formation energy -11221 kJ/mol

### Na2LaZrP3O12
Space group Cc (No. 9), 76 atoms in the conventional cell
Cell: a = 14.113 Å, b = 9.366 Å, c = 8.919 Å, β = 120.50 °
Na ×4 at 0.5093 0.1146 0.7320; neighbours 7 O at 2.28–2.97 Å
Na ×4 at 0.2257 0.1587 0.5212; neighbours 6 O at 2.20–3.04 Å
La ×4 at 0.1362 0.2411 0.0319; neighbours 8 O at 2.33–2.77 Å
Zr ×4 at 0.4136 0.2479 0.9877; neighbours 7 O at 2.01–2.42 Å
P ×4 at 0.1425 0.3794 0.6906; neighbours 4 O at 1.50–1.57 Å
P ×4 at 0.4972 0.4481 0.7595; neighbours 4 O at 1.50–1.56 Å
P ×4 at 0.3609 0.9149 0.7979; neighbours 4 O at 1.50–1.56 Å
O ×4 at 0.0446 0.3678 0.7254; neighbours 1 P at 1.57 Å, 1 Zr at 2.26 Å, 1 Na at 2.37 Å, 1 La at 2.64 Å
O ×4 at 0.0909 0.0076 0.9291; neighbours 1 P at 1.52 Å, 1 Na at 2.27 Å, 1 La at 2.33 Å
O ×4 at 0.9679 0.3629 0.9463; neighbours 1 P at 1.50 Å, 1 Na at 2.32 Å, 1 La at 2.38 Å
O ×4 at 0.3361 0.1375 0.1152; neighbours 1 P at 1.56 Å, 1 Zr at 2.20 Å, 1 La at 2.71 Å
O ×4 at 0.4417 0.4207 0.1380; neighbours 1 P at 1.56 Å, 1 Zr at 2.01 Å
O ×4 at 0.5897 0.1989 0.0146; neighbours 1 P at 1.54 Å, 2 Na at 2.31 Å, 1 Zr at 2.42 Å
O ×4 at 0.2636 0.1347 0.3117; neighbours 1 P at 1.51 Å, 1 Na at 2.20 Å, 1 La at 2.43 Å
O ×4 at 0.0394 0.1570 0.1796; neighbours 1 P at 1.50 Å, 2 Na at 2.28–2.84 Å, 1 La at 2.46 Å
O ×4 at 0.1752 0.4683 0.1897; neighbours 1 P at 1.50 Å, 1 La at 2.45 Å, 1 Na at 2.67 Å
O ×4 at 0.2370 0.2935 0.8394; neighbours 1 P at 1.55 Å, 1 Zr at 2.19 Å, 1 La at 2.77 Å, 1 Na at 3.04 Å
O ×4 at 0.4119 0.3729 0.7932; neighbours 1 P at 1.55 Å, 1 Zr at 2.08 Å, 1 Na at 2.97 Å
O ×4 at 0.3665 0.0813 0.7971; neighbours 1 P at 1.56 Å, 1 Zr at 2.15 Å, 2 Na at 2.36–2.38 Å
Volume 254.0 Å³ per formula unit, formation energy -5479 kJ/mol

---

## Polymorphs of Ni12La18O41 (±7 meV/atom)

1) P1, 893.8 Å³ per formula unit, relative energy 0 meV/atom
   La: 9 to 12 O at 2.30–3.15 Å
   Ni: 4 to 6 O at 1.85–2.19 Å
   O: 0 to 2 Ni at 1.85–2.19 Å, 4 to 5 La at 2.30–3.15 Å

2) P1, 1024.6 Å³ per formula unit, relative energy 287 meV/atom
   La: 6 to 10 O at 2.26–3.33 Å
   Ni: 3 to 5 O at 1.82–2.24 Å
   O: 0 to 1 O at 1.49–1.53 Å, 1 to 5 La at 2.26–3.33 Å, 0 to 3 Ni at 1.82–2.24 Å

---

## Crystal structure (±0.05 eV/atom)

### LaCo3Ni2
Space group P6/mmm (No. 191), 6 atoms in the conventional cell
Cell: a = 4.969 Å, c = 4.063 Å
La ×1 at 0.0000 0.0000 0.0000; neighbours 6 Ni at 2.87 Å, 12 Co at 3.21 Å, 8 La at 4.06–4.97 Å
Co ×3 at 0.0000 0.5000 0.5000; neighbours 4 Co at 2.48 Å, 4 Ni at 2.49 Å, 4 La at 3.21 Å
Ni ×2 at 0.6667 0.3333 0.0000; neighbours 6 Co at 2.49 Å, 3 Ni at 2.87 Å, 3 La at 2.87 Å
Volume 86.9 Å³ per formula unit, formation energy -0.095 eV/atom

---

## Polymorphs of Ni2La2O5 (±6 kJ/mol)

1) Ima2, 118.9 Å³ per formula unit, energy above the lowest 23.2 kJ/mol
   La: 9 O at 2.38–3.23 Å
   Ni: 6 O at 1.95–2.18 Å
   Ni: 4 O at 1.94–2.01 Å
   O: 2 Ni at 1.99–2.01 Å, 2 La at 2.38 Å
   O: 2 Ni at 1.95 Å, 4 La at 2.50–2.69 Å
   O: 2 Ni at 1.94–2.18 Å, 4 La at 2.44–3.23 Å
2) C2/c, 113.0 Å³ per formula unit, energy above the lowest 0.0 kJ/mol
   La: 10 O at 2.39–3.25 Å
   Ni: 4 O at 1.86 Å
   Ni: 6 O at 1.92–2.11 Å
   O: 2 Ni at 1.92 Å, 4 La at 2.42–3.14 Å
   O: 2 Ni at 1.86–2.11 Å, 4 La at 2.39–3.25 Å
   O: 2 Ni at 1.86–2.11 Å, 4 La at 2.44–3.09 Å

---

## NiLa2LO6, L = Mn, Tc and Re, space group Fm-3m (No. 225) (±0.03 eV/atom)

compound   a (Å)  L–O distance (Å)  energy of formation (eV/atom)
NiLa2MnO6  7.674  1.87              -2.790
NiLa2TcO6  7.847  1.96              -2.573
NiLa2ReO6  7.877  1.97              -2.503

---

## Crystal structures (±1.2 kcal/mol per atom)

### La2NiSn4
Space group Amm2 (No. 38), 14 atoms in the conventional cell
Cell: a = 4.463 Å, b = 4.511 Å, c = 17.685 Å
La ×2 at 0.0000 0.0000 0.8917; neighbours 10 Sn at 3.29–3.52 Å, 1 Ni at 3.64 Å, 6 La at 4.34–4.51 Å
La ×2 at 0.5000 0.5000 0.6021; neighbours 10 Sn at 3.33–3.64 Å, 4 Ni at 3.50 Å, 6 La at 4.34–4.51 Å
Ni ×2 at 0.0000 0.0000 0.6858; neighbours 5 Sn at 2.50–2.56 Å, 5 La at 3.50–3.64 Å
Sn ×2 at 0.0000 0.0000 0.5444; neighbours 1 Ni at 2.50 Å, 2 Sn at 2.89 Å, 6 La at 3.33–3.52 Å
Sn ×2 at 0.5000 0.5000 0.9403; neighbours 2 Sn at 2.89 Å, 6 La at 3.29–3.64 Å
Sn ×2 at 0.0000 0.5000 0.7544; neighbours 2 Ni at 2.56 Å, 4 Sn at 3.17 Å, 4 La at 3.31–3.50 Å
Sn ×2 at 0.5000 0.0000 0.7539; neighbours 2 Ni at 2.54 Å, 4 Sn at 3.17 Å, 4 La at 3.31–3.51 Å
Volume 178.0 Å³ per formula unit, formation energy -127 kcal/mol

### LaNi4Sn2
Space group I4/mcm (No. 140), 28 atoms in the conventional cell
Cell: a = 7.739 Å, c = 7.816 Å
La ×4 at 0.5000 0.5000 0.7500; neighbours 8 Ni at 3.08 Å, 8 Sn at 3.50 Å, 2 La at 3.91 Å
Ni ×16 at 0.6365 0.1365 0.1627; neighbours 5 Ni at 2.51–2.99 Å, 4 Sn at 2.56–2.65 Å, 2 La at 3.08 Å
Sn ×8 at 0.3394 0.8394 0.5000; neighbours 8 Ni at 2.56–2.65 Å, 4 La at 3.50 Å
Volume 117.0 Å³ per formula unit, formation energy -81 kcal/mol
Same arrangement of atoms: SrNi4Sn2, SrCu4Sn2, EuCu4Sn2

### LaYNi10
Space group Pmmm (No. 47), 12 atoms in the conventional cell
Cell: a = 3.944 Å, b = 4.922 Å, c = 8.537 Å
La ×1 at 0.0000 0.5000 0.0000; neighbours 18 Ni at 2.86–3.19 Å, 4 La at 3.94–4.92 Å, 4 Y at 4.93 Å
Y ×1 at 0.0000 0.0000 0.5000; neighbours 18 Ni at 2.80–3.15 Å, 2 Y at 3.94 Å, 4 La at 4.93 Å
Ni ×2 at 0.0000 0.5000 0.3377; neighbours 9 Ni at 2.41–2.84 Å, 2 Y at 2.82 Å, 1 La at 2.88 Å
Ni ×2 at 0.0000 0.0000 0.8283; neighbours 9 Ni at 2.43–2.93 Å, 1 Y at 2.80 Å, 2 La at 2.86 Å
Ni ×1 at 0.5000 0.5000 0.5000; neighbours 8 Ni at 2.41–2.43 Å, 4 Y at 3.15 Å
Ni ×1 at 0.5000 0.0000 0.0000; neighbours 8 Ni at 2.46–2.50 Å, 4 La at 3.15 Å
Ni ×4 at 0.5000 0.7529 0.2557; neighbours 8 Ni at 2.43–2.50 Å, 2 Y at 3.12 Å, 2 La at 3.19 Å
Volume 165.7 Å³ per formula unit, formation energy -79 kcal/mol

---

## Polymorphs of NiLa2O4 (±5 kJ/mol)

A) Cmce, 93.8 Å³ per formula unit, energy above the lowest 0.0 kJ/mol
   La: 9 O at 2.34–3.15 Å
   Ni: 6 O at 1.95–2.22 Å
   O: 2 Ni at 1.95 Å, 4 La at 2.52–2.65 Å
   O: 1 Ni at 2.22 Å, 5 La at 2.34–3.15 Å
B) I4/mmm, 92.9 Å³ per formula unit, energy above the lowest 2.7 kJ/mol
   La: 9 O at 2.34–2.77 Å
   Ni: 6 O at 1.93–2.21 Å
   O: 1 Ni at 2.21 Å, 5 La at 2.34–2.77 Å
   O: 2 Ni at 1.93 Å, 4 La at 2.57 Å
C) P4_2/ncm, 93.9 Å³ per formula unit, energy above the lowest 0.0 kJ/mol
   La: 9 O at 2.35–3.03 Å
   Ni: 6 O at 1.94–2.22 Å
   O: 2 Ni at 1.94 Å, 4 La at 2.58 Å
   O: 2 Ni at 1.95 Å, 4 La at 2.50–2.67 Å
   O: 1 Ni at 2.22 Å, 5 La at 2.35–3.03 Å
D) Cmc2_1, 96.9 Å³ per formula unit, energy above the lowest 104.9 kJ/mol
   La: 8 O at 2.33–2.87 Å
   La: 9 O at 2.37–2.90 Å
   Ni: 5 O at 1.94–2.14 Å
   O: 1 Ni at 2.14 Å, 5 La at 2.45–2.90 Å
   O: 1 Ni at 2.10 Å, 4 La at 2.33–2.76 Å
   O: 1 Ni at 1.94 Å, 5 La at 2.43–2.87 Å
   O: 2 Ni at 1.99 Å, 3 La at 2.37–2.57 Å

---

## Crystal structures (±3 kJ/mol per atom)

NiLaO3
Space group R-3 (No. 148), 30 atoms in the conventional cell
Cell: a = 5.454 Å, c = 13.015 Å
La ×6 at 0.0000 0.0000 0.2503
Ni ×3 at 0.0000 0.0000 0.5000
Ni ×3 at 0.3333 0.6667 0.6667
O ×18 at 0.6752 0.7843 0.5822
Volume 55.9 Å³ per formula unit, formation energy -1200 kJ/mol
Same arrangement of atoms: NiPrO3, BaBiO3

Ni2La2O5
Space group Ima2 (No. 46), 36 atoms in the conventional cell
Cell: a = 15.815 Å, b = 5.595 Å, c = 5.373 Å
La ×8 at 0.8916 0.5130 0.5101
Ni ×4 at 0.0000 0.0000 0.5125
Ni ×4 at 0.7500 0.0593 0.4678
O ×4 at 0.7500 0.3932 0.5963
O ×8 at 0.5118 0.2533 0.7591
O ×8 at 0.8637 0.5581 0.0245
Volume 118.9 Å³ per formula unit, formation energy -2219 kJ/mol

Ni8La15O32
Space group Cm (No. 8), 110 atoms in the conventional cell
Cell: a = 20.476 Å, b = 10.771 Å, c = 6.856 Å, β = 104.92 °
La ×2 at 0.3457 0.5000 0.9461
La ×4 at 0.2146 0.2487 0.7063
La ×4 at 0.4649 0.7450 0.2116
La ×4 at 0.0306 0.2439 0.7885
La ×4 at 0.2881 0.7403 0.3011
La ×2 at 0.0902 0.5000 0.4539
La ×2 at 0.1594 0.5000 0.0387
La ×2 at 0.4096 0.0000 0.5407
La ×2 at 0.3414 0.0000 0.9610
La ×2 at 0.0857 0.0000 0.4499
La ×2 at 0.1613 0.0000 0.0457
Ni ×4 at 0.1259 0.2498 0.2444
Ni ×2 at 0.2522 0.5000 0.4947
Ni ×2 at 0.4998 0.0000 0.9975
Ni ×4 at 0.3759 0.7489 0.7444
Ni ×2 at 0.2509 0.0000 0.5001
Ni ×2 at 0.0007 0.0000 0.9868
O ×2 at 0.4632 0.5000 0.2403
O ×4 at 0.4378 0.6332 0.8850
O ×4 at 0.1699 0.2508 0.9910
O ×4 at 0.3081 0.3676 0.6394
O ×2 at 0.1999 0.5000 0.7469
O ×2 at 0.2816 0.5000 0.2091
O ×4 at 0.0791 0.2471 0.5083
O ×4 at 0.4357 0.8728 0.8758
O ×4 at 0.4176 0.7714 0.4886
O ×4 at 0.0645 0.1258 0.1210
O ×4 at 0.1860 0.3744 0.3753
O ×4 at 0.3332 0.7515 0.0215
O ×2 at 0.4578 0.0000 0.2559
O ×2 at 0.0410 0.5000 0.7338
O ×4 at 0.0625 0.3722 0.1215
O ×4 at 0.3131 0.8728 0.6330
O ×4 at 0.1872 0.8735 0.3770
O ×2 at 0.2948 0.0000 0.2457
O ×2 at 0.2113 0.0000 0.7681
O ×2 at 0.0567 0.0000 0.7597
Volume 730.5 Å³ per formula unit, formation energy -15483 kJ/mol

Ni3La4O10
Space group I4/mmm (No. 139), 34 atoms in the conventional cell
Cell: a = 3.814 Å, c = 27.799 Å
La ×4 at 0.0000 0.0000 0.3021
La ×4 at 0.0000 0.0000 0.4329
Ni ×4 at 0.0000 0.0000 0.1394
Ni ×2 at 0.0000 0.0000 0.0000
O ×4 at 0.0000 0.0000 0.2161
O ×8 at 0.5000 0.0000 0.3611
O ×4 at 0.0000 0.0000 0.0681
O ×4 at 0.0000 0.5000 0.5000
Volume 202.2 Å³ per formula unit, formation energy -4434 kJ/mol
Same arrangement of atoms: Eu4Ti3O10, Ba4Hf3O10, Ba4Hf3S10, Co3La4O10